## K3JF6 (Fm-3m), J = Nd, Eu, Er and Tm (calculated, from a machine-learned potential, ±0.03 eV/atom)

| compound | a (Å) | volume per formula unit (Å³) | formation energy from the elements (eV/atom) |
| --- | --- | --- | --- |
| K3NdF6 | 9.420 | 209.0 | -3.399 |
| K3EuF6 | 9.336 | 203.5 | -3.330 |
| K3ErF6 | 9.207 | 195.1 | -3.490 |
| K3TmF6 | 9.180 | 193.4 | -3.496 |

## K3T2F7 (I4/mmm), T = Mn, Co, Ni, Cu and Zn (±3 kJ/mol per atom)

compound: K3Mn2F7, K3Co2F7, K3Ni2F7, K3Cu2F7, K3Zn2F7
a (Å): 4.158, 4.046, 3.988, 4.111, 4.028
c (Å): 21.409, 21.037, 20.923, 20.115, 20.994
T–F distance (Å): 2.08, 2.01, 1.99, 1.89, 2.00
formation energy from the elements (kJ/mol): -3518, -3155, -3139, -2873, -3355

## T3Cr2As3O12 (Ia-3d), T = Li, Na and K

compound      a (Å)   volume per formula unit (Å³)  T–O distance (Å)  formation energy from the elements (kJ/mol)
Li3Cr2As3O12  11.874  209.3                         2.30              -3825
Na3Cr2As3O12  12.099  221.4                         2.38              -3827
K3Cr2As3O12   12.517  245.2                         2.52              -3671

## A3CrF6 (Fm-3m), A = Na, K and Rb (±0.03 eV per atom)

{"compound": "Na3CrF6", "a (Å)": "8.040", "volume per formula unit (Å³)": "129.9", "energy of formation (eV per formula unit)": "-29.78"}
{"compound": "K3CrF6", "a (Å)": "8.676", "volume per formula unit (Å³)": "163.3", "energy of formation (eV per formula unit)": "-30.68"}
{"compound": "Rb3CrF6", "a (Å)": "8.971", "volume per formula unit (Å³)": "180.5", "energy of formation (eV per formula unit)": "-30.64"}